## Crystal structures (computed, ±0.03 eV per atom)

### Li2Cr5Si4O14
Space group P-1 (No. 2), 25 atoms in the conventional cell
Cell: a = 5.459 Å, b = 7.431 Å, c = 7.846 Å, α = 113.29 °, β = 92.14 °, γ = 104.68 °
Li ×2 at 0.2270 0.1094 0.4551; neighbours 5 O at 1.91–2.32 Å
Cr ×1 at 0.0000 0.0000 0.0000; neighbours 4 O at 2.00–2.03 Å
Cr ×2 at 0.0692 0.3893 0.8095; neighbours 4 O at 1.97–2.07 Å
Cr ×2 at 0.6688 0.5725 0.7102; neighbours 5 O at 2.01–2.36 Å
Si ×2 at 0.4921 0.2260 0.8584; neighbours 4 O at 1.61–1.64 Å
Si ×2 at 0.7900 0.2067 0.3928; neighbours 4 O at 1.60–1.65 Å
O ×2 at 0.8799 0.1664 0.5696; neighbours 1 Si at 1.61 Å, 2 Li at 1.91–2.19 Å, 1 Cr at 1.97 Å
O ×2 at 0.7834 0.3488 0.9582; neighbours 1 Si at 1.61 Å, 2 Cr at 2.01 Å
O ×2 at 0.5329 0.0151 0.2681; neighbours 2 Si at 1.64–1.65 Å, 1 Li at 2.32 Å
O ×2 at 0.4038 0.3271 0.7237; neighbours 1 Si at 1.64 Å, 2 Cr at 2.06 Å, 1 Li at 2.09 Å
O ×2 at 0.0279 0.1886 0.2709; neighbours 1 Si at 1.64 Å, 2 Cr at 2.00–2.05 Å, 1 Li at 2.12 Å
O ×2 at 0.6989 0.4078 0.4418; neighbours 1 Si at 1.60 Å, 2 Cr at 2.01–2.36 Å
O ×2 at 0.2978 0.2346 0.0113; neighbours 1 Si at 1.62 Å, 2 Cr at 2.03–2.05 Å
Volume 279.4 Å³ per formula unit, formation energy -64.42 eV per formula unit

### LiCrSi2O6
Space group P-1 (No. 2), 30 atoms in the conventional cell
Cell: a = 6.950 Å, b = 7.219 Å, c = 7.222 Å, α = 81.01 °, β = 78.58 °, γ = 61.76 °
Li ×2 at 0.3794 0.2414 0.2363; neighbours 4 O at 1.92–2.09 Å
Li ×1 at 0.5000 0.5000 0.5000; neighbours 4 O at 1.97–2.28 Å
Cr ×2 at 0.9544 0.2500 0.2240; neighbours 6 O at 1.88–2.08 Å
Cr ×1 at 0.0000 0.5000 0.5000; neighbours 6 O at 1.97–2.00 Å
Si ×2 at 0.2445 0.7081 0.1688; neighbours 4 O at 1.58–1.68 Å
Si ×2 at 0.6844 0.7479 0.1585; neighbours 4 O at 1.58–1.66 Å
Si ×2 at 0.2019 0.0213 0.6129; neighbours 4 O at 1.58–1.66 Å
O ×2 at 0.2172 0.2278 0.0562; neighbours 1 Si at 1.58 Å, 1 Li at 1.92 Å, 1 Cr at 1.93 Å
O ×2 at 0.7682 0.3266 0.0385; neighbours 1 Si at 1.58 Å, 1 Cr at 1.88 Å
O ×2 at 0.4522 0.7481 0.1733; neighbours 2 Si at 1.60 Å
O ×2 at 0.0277 0.9344 0.2370; neighbours 2 Si at 1.66 Å, 1 Cr at 2.08 Å
O ×2 at 0.2470 0.5229 0.3268; neighbours 1 Si at 1.61 Å, 2 Li at 1.95–2.28 Å, 1 Cr at 1.97 Å
O ×2 at 0.1402 0.1990 0.4372; neighbours 1 Si at 1.62 Å, 2 Cr at 2.00–2.08 Å, 1 Li at 2.09 Å
O ×2 at 0.8458 0.5432 0.2823; neighbours 1 Si at 1.63 Å, 2 Cr at 1.97 Å
O ×2 at 0.7176 0.2183 0.4179; neighbours 1 Si at 1.58 Å, 1 Li at 1.97 Å, 1 Cr at 2.02 Å
O ×2 at 0.6311 0.9511 0.2762; neighbours 2 Si at 1.63–1.66 Å, 1 Li at 2.02 Å
Volume 104.0 Å³ per formula unit, formation energy -28.47 eV per formula unit

### Li2CrSi4O10
Space group P-1 (No. 2), 34 atoms in the conventional cell
Cell: a = 6.662 Å, b = 7.497 Å, c = 9.334 Å, α = 105.09 °, β = 96.97 °, γ = 115.78 °
Li ×2 at 0.7281 0.8035 0.0595; neighbours 5 O at 1.96–2.42 Å
Li ×2 at 0.2867 0.7621 0.5546; neighbours 4 O at 1.89–2.29 Å
Cr ×2 at 0.2230 0.1596 0.4287; neighbours 4 O at 2.02–2.06 Å
Si ×2 at 0.9628 0.2240 0.1687; neighbours 4 O at 1.58–1.64 Å
Si ×2 at 0.9014 0.6054 0.2789; neighbours 4 O at 1.59–1.64 Å
Si ×2 at 0.4400 0.5892 0.2264; neighbours 4 O at 1.58–1.65 Å
Si ×2 at 0.2956 0.8725 0.1569; neighbours 4 O at 1.57–1.64 Å
O ×2 at 0.7657 0.0896 0.0034; neighbours 2 Si at 1.63 Å, 1 Li at 2.26 Å
O ×2 at 0.0597 0.6885 0.1687; neighbours 2 Si at 1.61 Å
O ×2 at 0.8996 0.3866 0.2821; neighbours 2 Si at 1.63 Å, 1 Li at 2.29 Å
O ×2 at 0.6460 0.5439 0.1843; neighbours 2 Si at 1.62 Å, 1 Li at 2.42 Å
O ×2 at 0.2074 0.3605 0.1318; neighbours 2 Si at 1.64 Å, 1 Li at 2.09 Å
O ×2 at 0.4536 0.7542 0.1361; neighbours 2 Si at 1.64 Å, 1 Li at 1.96 Å
O ×2 at 0.9873 0.7687 0.4497; neighbours 1 Si at 1.59 Å, 1 Cr at 2.06 Å, 1 Li at 2.14 Å
O ×2 at 0.9674 0.0521 0.2353; neighbours 1 Si at 1.58 Å, 1 Li at 1.97 Å, 1 Cr at 2.03 Å
O ×2 at 0.5834 0.9185 0.6974; neighbours 1 Si at 1.57 Å, 1 Li at 1.89 Å, 1 Cr at 2.02 Å
O ×2 at 0.5341 0.3203 0.5955; neighbours 1 Si at 1.58 Å, 1 Cr at 2.06 Å, 1 Li at 2.09 Å
Volume 195.1 Å³ per formula unit, formation energy -48.97 eV per formula unit

* * *

## Polymorphs of Mg6CrSi (±5 kJ/mol)

A) Amm2, 157.7 Å³ per formula unit, relative energy 0.0 kJ/mol
   Mg: 1 Si at 2.92 Å, 2 Cr at 2.99 Å, 8 Mg at 3.00–3.16 Å
   Mg: 10 Mg at 2.99–3.09 Å, 2 Si at 3.09 Å
   Mg: 2 Cr at 2.96–3.16 Å, 8 Mg at 3.01–3.13 Å, 2 Si at 3.01 Å
   Mg: 10 Mg at 2.99–3.07 Å, 2 Cr at 3.09 Å
   Cr: 2 Si at 2.89 Å, 10 Mg at 2.96–3.16 Å
   Si: 2 Cr at 2.89 Å, 8 Mg at 2.92–3.09 Å

B) Amm2, 158.4 Å³ per formula unit, relative energy 8.4 kJ/mol
   Mg: 8 Mg at 3.01–3.04 Å, 2 Si at 3.04–3.08 Å, 2 Cr at 3.05–3.08 Å
   Mg: 8 Mg at 3.00–3.12 Å, 2 Cr at 3.01 Å, 2 Si at 3.03 Å
   Mg: 2 Si at 2.99 Å, 10 Mg at 3.02–3.11 Å
   Mg: 2 Cr at 2.99 Å, 10 Mg at 3.00–3.12 Å
   Cr: 10 Mg at 2.99–3.08 Å, 2 Si at 3.03 Å
   Si: 10 Mg at 2.99–3.08 Å, 2 Cr at 3.03 Å